Crystal structures (calculated, from a machine-learned potential, ±0.03 eV/atom)

NaS
Space group P6_3/mmc (No. 194), 8 atoms in the conventional cell
Cell: a = 4.440 Å, c = 10.182 Å
Na ×2 at 0.0000 0.0000 0.0000
Na ×2 at 0.3333 0.6667 0.2500
S ×4 at 0.3333 0.6667 0.6441
Volume 43.5 Å³ per formula unit, formation energy -1.029 eV/atom

NaS
Space group P-62m (No. 189), 12 atoms in the conventional cell
Cell: a = 7.550 Å, c = 5.358 Å
Na ×3 at 0.3100 0.0000 0.0000
Na ×3 at 0.6433 0.0000 0.5000
S ×2 at 0.0000 0.0000 0.3015
S ×4 at 0.3333 0.6667 0.2000
Volume 44.1 Å³ per formula unit, formation energy -1.030 eV/atom